# Relaxed crystal structure (calculated, from a machine-learned potential, ±0.03 eV per atom)

WSe2
Space group P-6m2 (No. 187), 3 atoms in the conventional cell
Cell: a = 3.276 Å, c = 13.686 Å
W ×1 at 0.6667 0.3333 0.0000; neighbours 6 Se at 2.52 Å
Se ×2 at 0.0000 0.0000 0.1221; neighbours 3 W at 2.52 Å
Volume 127.2 Å³ per formula unit, formation energy -1.68 eV per formula unit

# Relaxed crystal structures (±0.9 kcal/mol per atom)

U2AsSe
Space group P4/mmm (No. 123), 4 atoms in the conventional cell
Cell: a = 4.093 Å, c = 5.786 Å
U ×1 at 0.0000 0.0000 0.5000; neighbours 2 As at 2.89 Å, 4 Se at 2.89 Å
U ×1 at 0.5000 0.5000 0.0000; neighbours 2 Se at 2.89 Å, 4 As at 2.89 Å
As ×1 at 0.0000 0.0000 0.0000; neighbours 6 U at 2.89 Å
Se ×1 at 0.5000 0.5000 0.5000; neighbours 6 U at 2.89 Å
Volume 97.0 Å³ per formula unit, formation energy -123 kcal/mol
Same arrangement of atoms: PrThN2, CaGdS2, CoNiO2, Eu2PCl

---

K2Co2S3O12
Space group P2_13 (No. 198), 76 atoms in the conventional cell
Cell: a = 9.883 Å
K ×4 at 0.1839 0.6839 0.8161; neighbours 15 O at 2.86–3.29 Å
K ×4 at 0.4496 0.0504 0.9496; neighbours 12 O at 2.82–3.51 Å
Co ×4 at 0.8352 0.8352 0.8352; neighbours 6 O at 2.05–2.08 Å
Co ×4 at 0.0929 0.0929 0.0929; neighbours 6 O at 2.08–2.10 Å
S ×12 at 0.7806 0.1232 0.0188; neighbours 4 O at 1.46–1.48 Å
O ×12 at 0.7554 0.0952 0.1617; neighbours 1 S at 1.46 Å, 1 Co at 2.05 Å, 1 K at 2.86 Å
O ×12 at 0.7561 0.9976 0.9422; neighbours 1 S at 1.47 Å, 1 Co at 2.08 Å, 3 K at 3.07–3.20 Å
O ×12 at 0.5008 0.0789 0.6705; neighbours 1 S at 1.48 Å, 1 Co at 2.08 Å, 2 K at 2.82–3.29 Å
O ×12 at 0.8123 0.7746 0.4645; neighbours 1 S at 1.47 Å, 1 Co at 2.10 Å, 3 K at 2.92–3.51 Å
Volume 241.3 Å³ per formula unit, formation energy -783 kcal/mol
Same arrangement of atoms: K2Mg2S3O12, K2Fe2S3O12, Rb2Be3Co2F12, Cs2Cd2Mo3O12